Lowest-energy products of mixtures of solids, 0 K (computed)

PdCl2 + 2 Rb -> Pd + 2 RbCl   -692 ± 10 kJ/mol
LaF3 + SmF3: no products of lower energy found
Gd2Te3 + CaTe: no products of lower energy found
Sc2S3 + Rh2S3: no products of lower energy found
NaI + BI3: no products of lower energy found
NbBr5 + CuBr2: no products of lower energy found
DyN + Li: no products of lower energy found
ThCl4 + WCl6: no products of lower energy found
WSe2 + In2Se3: no products of lower energy found
3 TiTe2 + 4 Sc -> 3 Ti + 2 Sc2Te3   -685 ± 50 kJ/mol

---

2 Tb2S3 + 3 Hf -> Hf2S + HfS + 4 TbS
Formation energies (kcal/mol): Tb2S3 −276.3; Hf 0.0; Hf2S −84.4; HfS −80.5; TbS −106.2.
ΔE = 1×(−84.4) + 1×(−80.5) + 4×(−106.2) − 2×(−276.3) − 3×(0.0) ≈ −37 ± 10 kcal/mol

2 Sb2Te3 + 5 Ru -> RuTe2 + 4 RuSbTe
Formation energies (kcal/mol): Sb2Te3 −13.4; Ru 0.0; RuTe2 −30.2; RuSbTe −27.3.
ΔE = 1×(−30.2) + 4×(−27.3) − 2×(−13.4) − 5×(0.0) ≈ −113 ± 13 kcal/mol

NbI5 + TmI3: no products of lower energy found

EuS + Pd: no products of lower energy found

6 HgCl2 + 2 Tc -> 3 Hg2Cl2 + 2 TcCl3
Formation energies (kcal/mol): HgCl2 −54.96; Tc 0.00; Hg2Cl2 −62.89; TcCl3 −74.32.
ΔE = 3×(−62.89) + 2×(−74.32) − 6×(−54.96) − 2×(0.00) ≈ −8 ± 9 kcal/mol

4 InBr3 + 3 Hf -> 4 In + 3 HfBr4
Formation energies (kcal/mol): InBr3 −91.0; Hf 0.0; In 0.0; HfBr4 −169.4.
ΔE = 4×(0.0) + 3×(−169.4) − 4×(−91.0) − 3×(0.0) ≈ −144 ± 9 kcal/mol

---

SrF2 + Ir: no products of lower energy found

AlF3 + FeF3: no products of lower energy found

PmI3 + SrI2: no products of lower energy found

---

2 TlI + Mn = 2 Tl + MnI2
Formation energies (eV): TlI -1.28; Mn 0.00; Tl 0.00; MnI2 -2.70.
ΔE = 2×(0.00) + 1×(-2.70) − 2×(-1.28) − 1×(0.00) = -0.14 ± 0.1 eV

2 PI3 + 3 Eu = 2 P + 3 EuI2
Formation energies (eV): PI3 -0.24; Eu 0.00; P 0.00; EuI2 -5.78.
ΔE = 2×(0.00) + 3×(-5.78) − 2×(-0.24) − 3×(0.00) = -16.86 ± 0.2 eV

PuSe2 + WSe2: no products of lower energy found